Relaxed crystal structures (computed, from a machine-learned potential, ±0.05 eV/atom)

### Na5Zn3GeP3S3O24
Space group P1 (No. 1), 117 atoms in the conventional cell
Cell: a = 8.633 Å, b = 8.637 Å, c = 21.443 Å, α = 90.68 °, β = 91.03 °, γ = 119.97 °
Na: neighbours 6 to 9 O at 2.23–3.05 Å
Zn: neighbours 5 to 6 O at 1.90–2.29 Å
Ge: neighbours 6 O at 1.79–2.06 Å
P: neighbours 4 O at 1.49–1.59 Å
S: neighbours 4 O at 1.43–1.52 Å
O: neighbours 0 to 1 S at 1.43–1.52 Å, 0 to 1 Zn at 1.90–2.29 Å, 0 to 3 Na at 2.23–3.05 Å, 0 to 1 P at 1.49–1.59 Å, 0 to 1 Ge at 1.79–2.06 Å
Volume 461.4 Å³ per formula unit, formation energy -2.102 eV/atom

### Mg3Ti
Space group Imm2 (No. 44), 8 atoms in the conventional cell
Cell: a = 2.926 Å, b = 10.166 Å, c = 5.590 Å
Mg ×2 at 0.5000 0.0000 0.8187; neighbours 8 Mg at 2.93–3.15 Å, 4 Ti at 3.15 Å
Mg ×4 at 0.0000 0.7475 0.0151; neighbours 9 Mg at 2.93–3.16 Å, 3 Ti at 3.08–3.11 Å
Ti ×2 at 0.5000 0.5000 0.8190; neighbours 2 Ti at 2.93 Å, 10 Mg at 3.08–3.16 Å
Volume 83.1 Å³ per formula unit, formation energy 0.160 eV/atom

### Sr2NdVO6
Space group Fm-3m (No. 225), 40 atoms in the conventional cell
Cell: a = 8.230 Å
Sr ×8 at 0.7500 0.2500 0.2500; neighbours 12 O at 2.92 Å
Nd ×4 at 0.5000 0.0000 0.0000; neighbours 6 O at 2.25 Å
V ×4 at 0.0000 0.0000 0.0000; neighbours 6 O at 1.87 Å
O ×24 at 0.7730 0.0000 0.0000; neighbours 1 V at 1.87 Å, 1 Nd at 2.25 Å, 4 Sr at 2.92 Å
Volume 139.3 Å³ per formula unit, formation energy -3.033 eV/atom

### PrNbO3
Space group Pm-3m (No. 221), 5 atoms in the conventional cell
Cell: a = 4.013 Å
Pr ×1 at 0.0000 0.0000 0.0000; neighbours 12 O at 2.84 Å
Nb ×1 at 0.5000 0.5000 0.5000; neighbours 6 O at 2.01 Å
O ×3 at 0.5000 0.5000 0.0000; neighbours 2 Nb at 2.01 Å, 4 Pr at 2.84 Å
Volume 64.6 Å³ per formula unit, formation energy -2.893 eV/atom

### Na3CuSnSe4
Space group P2_1/c (No. 14), 36 atoms in the conventional cell
Cell: a = 6.811 Å, b = 10.137 Å, c = 14.499 Å, β = 117.48 °
Na ×4 at 0.7429 0.8943 0.5170; neighbours 6 Se at 2.94–3.21 Å
Na ×4 at 0.8185 0.3613 0.3757; neighbours 5 Se at 2.92–3.06 Å
Na ×4 at 0.3977 0.8825 0.8740; neighbours 5 Se at 2.89–3.19 Å
Cu ×4 at 0.6227 0.6044 0.2124; neighbours 4 Se at 2.44–2.59 Å
Sn ×4 at 0.8896 0.8614 0.3057; neighbours 4 Se at 2.51 Å
Se ×4 at 0.1412 0.1605 0.0990; neighbours 1 Cu at 2.52 Å, 1 Sn at 2.52 Å, 4 Na at 2.97–3.21 Å
Se ×4 at 0.2241 0.9284 0.6407; neighbours 1 Cu at 2.44 Å, 1 Sn at 2.51 Å, 4 Na at 2.94–3.06 Å
Se ×4 at 0.2843 0.8942 0.3422; neighbours 1 Cu at 2.46 Å, 1 Sn at 2.51 Å, 4 Na at 2.89–3.02 Å
Se ×4 at 0.6199 0.6787 0.6173; neighbours 1 Sn at 2.52 Å, 1 Cu at 2.59 Å, 4 Na at 2.95–3.19 Å
Volume 222.0 Å³ per formula unit, formation energy -0.905 eV/atom

### Na15Mg7Ta5Si9S9O72
Space group P1 (No. 1), 117 atoms in the conventional cell
Cell: a = 8.755 Å, b = 8.769 Å, c = 22.430 Å, α = 89.51 °, β = 89.83 °, γ = 60.08 °
Na: neighbours 5 to 8 O at 2.19–3.02 Å
Mg: neighbours 6 O at 1.89–2.44 Å
Ta: neighbours 6 O at 1.85–2.20 Å
Si: neighbours 4 O at 1.54–1.73 Å
S: neighbours 4 O at 1.43–1.55 Å
O: neighbours 0 to 1 Si at 1.54–1.73 Å, 0 to 1 Mg at 1.89–2.44 Å, 0 to 3 Na at 2.19–3.02 Å, 0 to 1 S at 1.43–1.55 Å, 0 to 1 Ta at 1.85–2.20 Å
Volume 1492.5 Å³ per formula unit, formation energy -2.480 eV/atom